CrTiO3 polymorphs (computed, ±0.8 kcal/mol)

A) Pna2_1, 51.9 Å³ per formula unit, energy above the lowest 0.0 kcal/mol
   Ti: 6 O at 1.83–2.43 Å
   Cr: 6 O at 2.04–2.55 Å
   O: 2 Ti at 1.83–2.43 Å, 2 Cr at 2.04–2.55 Å
B) P1, 52.6 Å³ per formula unit, energy above the lowest 3.8 kcal/mol
   Ti: 6 O at 1.81–2.49 Å
   Cr: 6 O at 1.93–2.45 Å
   O: 1 to 3 Ti at 1.81–2.49 Å, 2 Cr at 1.93–2.45 Å

* * *

CrV2O6 polymorphs (±6 kJ/mol)

A) C2, 114.3 Å³ per formula unit, energy above the lowest 0.0 kJ/mol
   V: 4 to 5 O at 1.66–2.16 Å
   Cr: 6 O at 1.92–2.02 Å
   O: 1 to 2 V at 1.66–2.16 Å, 0 to 2 Cr at 1.92–2.02 Å

B) P-1, 114.0 Å³ per formula unit, energy above the lowest 5.2 kJ/mol
   V: 4 to 5 O at 1.67–2.21 Å
   Cr: 6 O at 1.93–2.02 Å
   O: 1 to 2 V at 1.67–2.21 Å, 0 to 2 Cr at 1.93–2.02 Å

* * *

CrV3O8 polymorphs (±1.9 kcal/mol)

1) Cm, 135.8 Å³ per formula unit, energy above the lowest 0.0 kcal/mol
   V: 6 O at 1.63–2.33 Å
   Cr: 6 O at 1.92–2.01 Å
   O: 1 to 3 V at 1.63–2.33 Å, 0 to 2 Cr at 1.92–2.01 Å
2) P1, 118.1 Å³ per formula unit, energy above the lowest 2.6 kcal/mol
   V: 6 O at 1.74–2.10 Å, 0 to 1 V at 2.86 Å
   Cr: 6 O at 1.93–2.00 Å
   O: 2 to 3 V at 1.74–2.10 Å, 0 to 1 Cr at 1.93–2.00 Å
3) P1, 136.2 Å³ per formula unit, energy above the lowest 45.3 kcal/mol
   V: 6 O at 1.70–2.38 Å, 1 to 2 V at 2.85 Å
   Cr: 6 O at 1.94–2.02 Å
   O: 2 to 3 V at 1.70–2.38 Å, 0 to 1 Cr at 1.94–2.02 Å

* * *

CrVH2P2O10 polymorphs (±7 meV/atom)

a) P-1, 162.5 Å³ per formula unit, relative energy 0 meV/atom; a = 5.014 Å, b = 5.172 Å, c = 7.151 Å, α = 110.1 °, β = 106.1 °, γ = 96.9 °
   V: 6 O at 1.80–1.89 Å
   Cr: 6 O at 1.94–1.99 Å
   P: 4 O at 1.50–1.57 Å
   H: 1 O at 0.98 Å
   O: 0 to 1 H at 0.98 Å, 0 to 1 V at 1.80–1.89 Å, 0 to 1 Cr at 1.94–1.99 Å, 0 to 1 P at 1.50–1.57 Å

b) P-1, 163.4 Å³ per formula unit, relative energy 15 meV/atom; a = 5.118 Å, b = 5.127 Å, c = 7.103 Å, α = 107.8 °, β = 105.8 °, γ = 100.5 °
   V: 6 O at 1.85–1.94 Å
   Cr: 6 O at 1.87–1.91 Å
   P: 4 O at 1.52–1.54 Å
   H: 1 O at 0.98 Å
   O: 0 to 1 H at 0.98 Å, 0 to 1 Cr at 1.87–1.91 Å, 0 to 1 V at 1.85–1.94 Å, 0 to 1 P at 1.52–1.54 Å